Crystal structures (calculated, from a machine-learned potential, ±0.05 eV per atom)

Mg6MnZn
Space group Amm2 (No. 38), 16 atoms in the conventional cell
Cell: a = 4.916 Å, b = 6.181 Å, c = 10.694 Å
Mg ×4 at 0.0000 0.7489 0.0831
Mg ×4 at 0.5000 0.7506 0.9136
Mg ×2 at 0.5000 0.5000 0.1703
Mg ×2 at 0.5000 0.5000 0.6705
Mn ×2 at 0.0000 0.5000 0.3321
Zn ×2 at 0.0000 0.5000 0.8336
Volume 162.5 Å³ per formula unit, formation energy 0.44 eV per formula unit

SrZn2Sn2
Space group P2_1/m (No. 11), 10 atoms in the conventional cell
Cell: a = 4.621 Å, b = 4.578 Å, c = 11.299 Å, β = 90.67 °
Sr ×2 at 0.7626 0.7500 0.2551
Zn ×2 at 0.7523 0.7500 0.8610
Zn ×2 at 0.2200 0.7500 0.5007
Sn ×2 at 0.7178 0.7500 0.6314
Sn ×2 at 0.2538 0.7500 0.9993
Volume 119.5 Å³ per formula unit, formation energy -2.09 eV per formula unit